Reaction energies between solids at 0 K (computed, machine-learned potential)

Y2Te3 + La2O3 -> Y2O3 + La2Te3   -2.10 ± 0.3 eV
MgO + CdF2 -> MgF2 + CdO   -0.78 ± 0.08 eV
3 CaBr2 + Ga2S3 -> 3 CaS + 2 GaBr3   2.71 ± 0.3 eV
3 SrSe + 2 ScBr3 -> 3 SrBr2 + Sc2Se3   -2.90 ± 0.4 eV

* * *

2 Y2Te3 + 3 HfS2 -> 2 Y2S3 + 3 HfTe2
Formation energies (kJ/mol): Y2Te3 -812; HfS2 -515; Y2S3 -1175; HfTe2 -287.
ΔE = 2×(-1175) + 3×(-287) − 2×(-812) − 3×(-515) = -42 ± 60 kJ/mol

2 AlBr3 + Y2O3 -> Al2O3 + 2 YBr3
Formation energies (kJ/mol): AlBr3 -497.3; Y2O3 -1923.9; Al2O3 -1684.9; YBr3 -834.0.
ΔE = 1×(-1684.9) + 2×(-834.0) − 2×(-497.3) − 1×(-1923.9) ≈ -434 ± 20 kJ/mol

4 AgCl + ZrBr4 -> 4 AgBr + ZrCl4
Formation energies (kJ/mol): AgCl -127.5; ZrBr4 -696.9; AgBr -93.9; ZrCl4 -988.4.
ΔE = 4×(-93.9) + 1×(-988.4) − 4×(-127.5) − 1×(-696.9) ≈ -157 ± 9 kJ/mol

3 Li2Se + Lu2Te3 -> 3 Li2Te + Lu2Se3
Formation energies (kJ/mol): Li2Se -421; Lu2Te3 -761; Li2Te -348; Lu2Se3 -1023.
ΔE = 3×(-348) + 1×(-1023) − 3×(-421) − 1×(-761) = -43 ± 40 kJ/mol

2 AlI3 + Y2Se3 -> Al2Se3 + 2 YI3
Formation energies (kJ/mol): AlI3 -302.9; Y2Se3 -1059.7; Al2Se3 -508.5; YI3 -631.4.
ΔE = 1×(-508.5) + 2×(-631.4) − 2×(-302.9) − 1×(-1059.7) ≈ -106 ± 40 kJ/mol

2 Al2Se3 + 3 HfTe2 -> 2 Al2Te3 + 3 HfSe2
Formation energies (kJ/mol): Al2Se3 -508.5; HfTe2 -286.6; Al2Te3 -272.8; HfSe2 -444.5.
ΔE = 2×(-272.8) + 3×(-444.5) − 2×(-508.5) − 3×(-286.6) ≈ -2 ± 60 kJ/mol

Na3N + GdBr3 -> 3 NaBr + GdN
Formation energies (kJ/mol): Na3N 78.9; GdBr3 -810.7; NaBr -355.1; GdN -337.3.
ΔE = 3×(-355.1) + 1×(-337.3) − 1×(78.9) − 1×(-810.7) ≈ -671 ± 30 kJ/mol

4 NdBr3 + 3 HfTe2 -> 2 Nd2Te3 + 3 HfBr4
Formation energies (kJ/mol): NdBr3 -841.7; HfTe2 -286.6; Nd2Te3 -831.3; HfBr4 -708.7.
ΔE = 2×(-831.3) + 3×(-708.7) − 4×(-841.7) − 3×(-286.6) ≈ 438 ± 70 kJ/mol

3 K2O + Gd2Se3 -> 3 K2Se + Gd2O3
Formation energies (kJ/mol): K2O -350.1; Gd2Se3 -1044.3; K2Se -370.7; Gd2O3 -1839.1.
ΔE = 3×(-370.7) + 1×(-1839.1) − 3×(-350.1) − 1×(-1044.3) ≈ -857 ± 40 kJ/mol

3 BeCl2 + Sc2O3 -> 3 BeO + 2 ScCl3
Formation energies (kJ/mol): BeCl2 -501; Sc2O3 -1923; BeO -611; ScCl3 -951.
ΔE = 3×(-611) + 2×(-951) − 3×(-501) − 1×(-1923) = -309 ± 20 kJ/mol

* * *

Y2Te3 + 2 LuI3 = 2 YI3 + Lu2Te3
Formation energies (kJ/mol): Y2Te3 -811.8; LuI3 -557.7; YI3 -631.4; Lu2Te3 -761.1.
ΔE = 2×(-631.4) + 1×(-761.1) − 1×(-811.8) − 2×(-557.7) ≈ -97 ± 40 kJ/mol

Ag2Se + MgBr2 = 2 AgBr + MgSe
Formation energies (kJ/mol): Ag2Se -41.4; MgBr2 -512.0; AgBr -93.9; MgSe -293.7.
ΔE = 2×(-93.9) + 1×(-293.7) − 1×(-41.4) − 1×(-512.0) ≈ 72 ± 17 kJ/mol

3 Li2Se + 2 ScI3 = 6 LiI + Sc2Se3
Formation energies (kJ/mol): Li2Se -420.7; ScI3 -501.3; LiI -272.1; Sc2Se3 -950.3.
ΔE = 6×(-272.1) + 1×(-950.3) − 3×(-420.7) − 2×(-501.3) ≈ -318 ± 50 kJ/mol

Mg3N2 + 3 SrBr2 = 3 MgBr2 + Sr3N2
Formation energies (kJ/mol): Mg3N2 -438; SrBr2 -710; MgBr2 -512; Sr3N2 -286.
ΔE = 3×(-512) + 1×(-286) − 1×(-438) − 3×(-710) = 746 ± 50 kJ/mol

* * *

Y2Te3 + 2 GdBr3 ⟶ 2 YBr3 + Gd2Te3
Formation energies (kcal/mol): Y2Te3 -194.0; GdBr3 -193.8; YBr3 -199.3; Gd2Te3 -189.0.
ΔE = 2×(-199.3) + 1×(-189.0) − 1×(-194.0) − 2×(-193.8) ≈ -6 ± 9 kcal/mol

3 Na2Se + 2 YCl3 ⟶ 6 NaCl + Y2Se3
Formation energies (kcal/mol): Na2Se -87.74; YCl3 -243.29; NaCl -98.66; Y2Se3 -253.27.
ΔE = 6×(-98.66) + 1×(-253.27) − 3×(-87.74) − 2×(-243.29) ≈ -95 ± 12 kcal/mol

3 SrS + Sc2Se3 ⟶ 3 SrSe + Sc2S3
Formation energies (kcal/mol): SrS -114.6; Sc2Se3 -227.1; SrSe -109.8; Sc2S3 -255.4.
ΔE = 3×(-109.8) + 1×(-255.4) − 3×(-114.6) − 1×(-227.1) ≈ -14 ± 8 kcal/mol

3 ZnF2 + La2Te3 ⟶ 3 ZnTe + 2 LaF3
Formation energies (kcal/mol): ZnF2 -184.6; La2Te3 -210.9; ZnTe -28.0; LaF3 -412.2.
ΔE = 3×(-28.0) + 2×(-412.2) − 3×(-184.6) − 1×(-210.9) ≈ -144 ± 10 kcal/mol

6 AgCl + Gd2O3 ⟶ 3 Ag2O + 2 GdCl3
Formation energies (kcal/mol): AgCl -30.5; Gd2O3 -439.6; Ag2O -8.3; GdCl3 -242.8.
ΔE = 3×(-8.3) + 2×(-242.8) − 6×(-30.5) − 1×(-439.6) ≈ 112 ± 7 kcal/mol

2 K2Te + HfCl4 ⟶ 4 KCl + HfTe2
Formation energies (kcal/mol): K2Te -82.0; HfCl4 -239.8; KCl -104.4; HfTe2 -68.5.
ΔE = 4×(-104.4) + 1×(-68.5) − 2×(-82.0) − 1×(-239.8) ≈ -82 ± 8 kcal/mol

Na2Te + 2 CsBr ⟶ 2 NaBr + Cs2Te
Formation energies (kcal/mol): Na2Te -77; CsBr -96; NaBr -85; Cs2Te -85.
ΔE = 2×(-85) + 1×(-85) − 1×(-77) − 2×(-96) = 14 ± 5 kcal/mol

3 MgCl2 + 2 AlI3 ⟶ 3 MgI2 + 2 AlCl3
Formation energies (kcal/mol): MgCl2 -153.8; AlI3 -72.4; MgI2 -87.8; AlCl3 -169.9.
ΔE = 3×(-87.8) + 2×(-169.9) − 3×(-153.8) − 2×(-72.4) ≈ 3 ± 3 kcal/mol

Cs2Te + ZnF2 ⟶ 2 CsF + ZnTe
Formation energies (kcal/mol): Cs2Te -85; ZnF2 -185; CsF -133; ZnTe -28.
ΔE = 2×(-133) + 1×(-28) − 1×(-85) − 1×(-185) = -24 ± 4 kcal/mol

3 ZnBr2 + 2 AlF3 ⟶ 3 ZnF2 + 2 AlBr3
Formation energies (kcal/mol): ZnBr2 -77; AlF3 -362; ZnF2 -185; AlBr3 -119.
ΔE = 3×(-185) + 2×(-119) − 3×(-77) − 2×(-362) = 162 ± 3 kcal/mol

* * *

Lowest-energy products of mixtures of solids, 0 K

Y2Te3 + 3 Tl2Te3 = 4 Te + 4 TlTe + 2 YTlTe2
Formation energies (eV): Y2Te3 -8.413; Tl2Te3 -0.842; Te 0.000; TlTe -0.424; YTlTe2 -4.822.
ΔE = 4×(0.000) + 4×(-0.424) + 2×(-4.822) − 1×(-8.413) − 3×(-0.842) ≈ -0.40 ± 0.8 eV

SrI2 + AcI3: no products of lower energy found

* * *

Polymorphs of Y2TeO6 (±6 kJ/mol)

A) P321, 121.2 Å³ per formula unit, relative energy 12.1 kJ/mol; a = 9.016 Å, c = 5.164 Å
   Y: 6 to 8 O at 2.20–3.16 Å
   Te: 6 O at 1.91 Å
   O: 1 Te at 1.91 Å, 2 to 3 Y at 2.20–3.16 Å

B) C2/c, 113.3 Å³ per formula unit, relative energy 58.8 kJ/mol; a = 16.074 Å, b = 11.029 Å, c = 5.350 Å, β = 107.1 °
   Y: 8 O at 2.17–2.79 Å
   Te: 5 O at 1.84–1.97 Å
   O: 0 to 1 Te at 1.84–1.97 Å, 2 to 4 Y at 2.17–2.79 Å

C) P4_2/mnm, 120.8 Å³ per formula unit, relative energy 69.9 kJ/mol; a = 4.921 Å, c = 9.974 Å
   Y: 6 O at 2.22–2.28 Å
   Te: 6 O at 1.92 Å
   O: 1 Te at 1.92 Å, 2 Y at 2.22–2.28 Å

D) P2_12_12_1, 116.8 Å³ per formula unit, relative energy 0.0 kJ/mol; a = 5.238 Å, b = 9.020 Å, c = 9.891 Å
   Y: 7 to 8 O at 2.22–3.11 Å
   Te: 6 O at 1.88–1.95 Å
   O: 1 Te at 1.88–1.95 Å, 2 to 3 Y at 2.22–3.11 Å

E) P2/c, 112.2 Å³ per formula unit, relative energy 25.8 kJ/mol; a = 7.590 Å, b = 5.377 Å, c = 11.339 Å, β = 104.1 °
   Y: 7 to 8 O at 2.17–2.53 Å
   Te: 6 O at 1.87–2.00 Å
   O: 1 Te at 1.87–2.00 Å, 2 to 3 Y at 2.17–2.53 Å

* * *

Lowest-energy products of mixtures of solids, 0 K

Y2Te3 + Hg: no products of lower energy found

NdI3 + DyI3: no products of lower energy found

3 GaF3 + 5 PbF2 → Pb5Ga3F19
Formation energies (kcal/mol): GaF3 -271.3; PbF2 -160.6; Pb5Ga3F19 -1636.9.
ΔE = 1×(-1636.9) − 3×(-271.3) − 5×(-160.6) ≈ -20 ± 5 kcal/mol

2 BI3 + 5 Co → 2 CoB + 3 CoI2
Formation energies (kcal/mol): BI3 -9.5; Co 0.0; CoB -15.4; CoI2 -20.8.
ΔE = 2×(-15.4) + 3×(-20.8) − 2×(-9.5) − 5×(0.0) ≈ -74 ± 6 kcal/mol

SiS2 + 2 MgS → Mg2SiS4
Formation energies (kcal/mol): SiS2 -54.4; MgS -80.5; Mg2SiS4 -223.5.
ΔE = 1×(-223.5) − 1×(-54.4) − 2×(-80.5) ≈ -8 ± 4 kcal/mol

PtTe2 + CdTe: no products of lower energy found

* * *

Y2Te3 + 2 Sc → Sc2Te + 2 YTe
Formation energies (kJ/mol): Y2Te3 -811.8; Sc 0.0; Sc2Te -266.1; YTe -296.4.
ΔE = 1×(-266.1) + 2×(-296.4) − 1×(-811.8) − 2×(0.0) ≈ -47 ± 30 kJ/mol

IrO2 + Dy2O3: no products of lower energy found

2 AuCl3 + 3 Zn → 2 Au + 3 ZnCl2
Formation energies (kJ/mol): AuCl3 -120.7; Zn 0.0; Au 0.0; ZnCl2 -420.0.
ΔE = 2×(0.0) + 3×(-420.0) − 2×(-120.7) − 3×(0.0) ≈ -1019 ± 20 kJ/mol

Lu2O3 + Pt: no products of lower energy found